## Crystal structures (calculated, machine-learned potential, ±0.05 eV per atom)

### Hf2Bi
Space group C2/m (No. 12), 12 atoms in the conventional cell
Cell: a = 10.898 Å, b = 3.732 Å, c = 7.480 Å, β = 114.68 °
Hf ×4 at 0.6489 0.5000 0.5463; neighbours 3 Bi at 3.00–3.16 Å, 10 Hf at 3.02–3.73 Å
Hf ×4 at 0.9759 0.5000 0.2140; neighbours 9 Hf at 3.05–4.09 Å, 5 Bi at 3.06–3.12 Å
Bi ×4 at 0.8276 0.0000 0.8605; neighbours 8 Hf at 3.00–3.16 Å, 3 Bi at 3.45–3.69 Å
Volume 69.1 Å³ per formula unit, formation energy -0.92 eV per formula unit

### Li2VOF5
Space group Pc (No. 7), 18 atoms in the conventional cell
Cell: a = 4.990 Å, b = 5.322 Å, c = 8.646 Å, β = 121.67 °
Li ×2 at 0.8143 0.8407 0.8141; neighbours 5 F at 1.91–2.12 Å
Li ×2 at 0.5256 0.7781 0.0093; neighbours 5 F at 1.82–2.36 Å, 1 O at 2.20 Å
V ×2 at 0.0173 0.7234 0.4975; neighbours 1 O at 1.58 Å, 5 F at 1.83–2.02 Å
O ×2 at 0.3217 0.5657 0.5475; neighbours 1 V at 1.58 Å, 1 Li at 2.20 Å
F ×2 at 0.0649 0.2792 0.2221; neighbours 1 V at 1.83 Å, 2 Li at 1.91–2.36 Å
F ×2 at 0.7433 0.5453 0.9226; neighbours 1 V at 1.85 Å, 2 Li at 1.96–2.03 Å
F ×2 at 0.6521 0.0435 0.9304; neighbours 2 Li at 1.82–1.92 Å, 1 V at 2.02 Å
F ×2 at 0.2149 0.0334 0.5387; neighbours 1 V at 1.86 Å, 2 Li at 1.97–2.03 Å
F ×2 at 0.8726 0.7832 0.2565; neighbours 1 V at 1.84 Å, 2 Li at 1.92–2.12 Å
Volume 97.7 Å³ per formula unit, formation energy -26.08 eV per formula unit

### AgCrSe2
Space group R3m (No. 160), 12 atoms in the conventional cell
Cell: a = 3.683 Å, c = 21.034 Å
Cr ×3 at 0.3333 0.6667 0.6665; neighbours 6 Se at 2.51–2.55 Å
Ag ×3 at 0.3333 0.6667 0.5156; neighbours 4 Se at 2.51–2.76 Å
Se ×3 at 0.3333 0.6667 0.3962; neighbours 3 Cr at 2.51 Å, 1 Ag at 2.51 Å
Se ×3 at 0.6667 0.3333 0.5992; neighbours 3 Cr at 2.55 Å, 3 Ag at 2.76 Å
Volume 82.4 Å³ per formula unit, formation energy -2.05 eV per formula unit

### KNdH6C4O11
Space group C2/c (No. 15), 184 atoms in the conventional cell
Cell: a = 23.023 Å, b = 7.393 Å, c = 12.854 Å, β = 100.33 °
K ×8 at 0.0830 0.4910 0.3661; neighbours 9 O at 2.76–3.46 Å
Nd ×8 at 0.1367 0.0002 0.0133; neighbours 9 O at 2.43–2.52 Å
H ×8 at 0.1810 0.6377 0.1263; neighbours 1 O at 0.98 Å
H ×8 at 0.2046 0.6428 0.0195; neighbours 1 O at 0.97 Å
H ×8 at 0.1840 0.3808 0.2211; neighbours 1 O at 0.97 Å
H ×8 at 0.2177 0.5123 0.3022; neighbours 1 O at 0.96 Å
H ×8 at 0.0486 0.4104 0.1070; neighbours 1 O at 0.97 Å
H ×8 at 0.0603 0.6137 0.1404; neighbours 1 O at 0.97 Å
C ×8 at 0.1502 0.0892 0.2685; neighbours 2 O at 1.25 Å, 1 C at 1.55 Å
C ×8 at 0.1108 0.9185 0.2552; neighbours 2 O at 1.25 Å, 1 C at 1.55 Å
C ×8 at 0.4984 0.4031 0.9751; neighbours 2 O at 1.25 Å, 1 C at 1.57 Å
C ×8 at 0.2708 0.1681 0.0125; neighbours 2 O at 1.24–1.26 Å, 1 C at 1.54 Å
O ×8 at 0.1597 0.1618 0.3577; neighbours 1 C at 1.25 Å, 1 Nd at 2.47 Å, 1 K at 3.02 Å
O ×8 at 0.1696 0.1436 0.1886; neighbours 1 C at 1.26 Å, 1 Nd at 2.48 Å
O ×8 at 0.0957 0.8589 0.3371; neighbours 1 C at 1.25 Å, 1 Nd at 2.52 Å, 1 K at 2.77 Å
O ×8 at 0.0980 0.8552 0.1635; neighbours 1 C at 1.25 Å, 1 Nd at 2.51 Å
O ×8 at 0.0444 0.8409 0.9501; neighbours 1 C at 1.25 Å, 1 Nd at 2.44 Å, 1 K at 2.88 Å
O ×8 at 0.4494 0.3236 0.9637; neighbours 1 C at 1.26 Å, 1 Nd at 2.43 Å, 1 K at 3.46 Å
O ×8 at 0.2470 0.0210 0.0312; neighbours 1 C at 1.26 Å, 1 Nd at 2.51 Å
O ×8 at 0.3242 0.1932 0.0125; neighbours 1 C at 1.24 Å, 1 Nd at 2.48 Å, 1 K at 2.84 Å
O ×8 at 0.1765 0.6989 0.0577; neighbours 2 H at 0.97 Å, 1 Nd at 2.44 Å, 1 K at 3.28 Å
O ×8 at 0.1869 0.5083 0.2406; neighbours 2 H at 0.96 Å, 1 K at 3.12 Å
O ×8 at 0.0380 0.5063 0.1514; neighbours 2 H at 0.97 Å, 2 K at 2.76 Å
Volume 269.1 Å³ per formula unit, formation energy -37.32 eV per formula unit

### MgH4C4S4O12F12
Space group P1 (No. 1), 37 atoms in the conventional cell
Cell: a = 4.806 Å, b = 8.280 Å, c = 14.349 Å, α = 105.46 °, β = 92.62 °, γ = 97.83 °
Mg ×1 at 0.5023 0.9988 0.4988
H ×1 at 0.3747 0.3840 0.8049; neighbours 1 O at 0.99 Å
H ×1 at 0.9235 0.8811 0.7906; neighbours 1 O at 0.99 Å
H ×1 at 0.6272 0.6179 0.1941; neighbours 1 O at 0.99 Å
H ×1 at 0.0818 0.1201 0.2067; neighbours 1 O at 0.99 Å
C ×1 at 0.5964 0.2347 0.9596; neighbours 3 F at 1.32 Å, 1 S at 1.83 Å
C ×1 at 0.9699 0.5574 0.6393; neighbours 3 F at 1.32 Å, 1 S at 1.83 Å
C ×1 at 0.4080 0.7661 0.0386; neighbours 3 F at 1.32 Å, 1 S at 1.83 Å
C ×1 at 0.0299 0.4409 0.3589; neighbours 3 F at 1.32 Å, 1 S at 1.83 Å
S ×1 at 0.4161 0.1532 0.8371; neighbours 3 O at 1.42–1.53 Å, 1 C at 1.83 Å
S ×1 at 0.8335 0.6137 0.7592; neighbours 3 O at 1.41–1.53 Å, 1 C at 1.83 Å
S ×1 at 0.5886 0.8483 0.1610; neighbours 3 O at 1.42–1.53 Å, 1 C at 1.83 Å
S ×1 at 0.1678 0.3877 0.2392; neighbours 3 O at 1.41–1.53 Å, 1 C at 1.83 Å
O ×1 at 0.2595 0.3004 0.8314; neighbours 1 H at 0.99 Å, 1 S at 1.53 Å
O ×1 at 0.7597 0.7903 0.7644; neighbours 1 H at 0.99 Å, 1 S at 1.53 Å
O ×1 at 0.7434 0.7008 0.1674; neighbours 1 H at 0.99 Å, 1 S at 1.53 Å
O ×1 at 0.2447 0.2114 0.2330; neighbours 1 H at 0.99 Å, 1 S at 1.53 Å
O ×1 at 0.2106 0.0152 0.8421; neighbours 1 S at 1.42 Å
O ×1 at 0.5743 0.5019 0.7490; neighbours 1 S at 1.42 Å
O ×1 at 0.7953 0.9853 0.1555; neighbours 1 S at 1.42 Å
O ×1 at 0.4256 0.5011 0.2502; neighbours 1 S at 1.42 Å
O ×1 at 0.6271 0.1305 0.7712; neighbours 1 S at 1.42 Å
O ×1 at 0.0542 0.6186 0.8291; neighbours 1 S at 1.41 Å
O ×1 at 0.3777 0.8727 0.2269; neighbours 1 S at 1.42 Å
O ×1 at 0.9470 0.3827 0.1694; neighbours 1 S at 1.41 Å
F ×1 at 0.7501 0.1224 0.9751; neighbours 1 C at 1.32 Å
F ×1 at 0.0450 0.4055 0.6234; neighbours 1 C at 1.32 Å
F ×1 at 0.2554 0.8787 0.0227; neighbours 1 C at 1.32 Å
F ×1 at 0.9545 0.5928 0.3759; neighbours 1 C at 1.32 Å
F ×1 at 0.7600 0.3795 0.9657; neighbours 1 C at 1.32 Å
F ×1 at 0.1902 0.6706 0.6370; neighbours 1 C at 1.32 Å
F ×1 at 0.2433 0.6219 0.0329; neighbours 1 C at 1.32 Å
F ×1 at 0.8095 0.3270 0.3600; neighbours 1 C at 1.32 Å
F ×1 at 0.4092 0.2600 0.0247; neighbours 1 C at 1.32 Å
F ×1 at 0.7723 0.5552 0.5715; neighbours 1 C at 1.32 Å
F ×1 at 0.5950 0.7396 0.9735; neighbours 1 C at 1.32 Å
F ×1 at 0.2266 0.4415 0.4267; neighbours 1 C at 1.32 Å
Volume 543.2 Å³ per formula unit, formation energy -49.76 eV per formula unit

### Li2VF5
Space group P2_1/c (No. 14), 96 atoms in the conventional cell
Cell: a = 14.169 Å, b = 5.157 Å, c = 13.630 Å, β = 100.04 °
Li ×4 at 0.9823 0.6821 0.0716; neighbours 5 F at 1.88–2.06 Å
Li ×4 at 0.9433 0.1890 0.2150; neighbours 5 F at 1.91–2.10 Å
Li ×4 at 0.7465 0.8163 0.1115; neighbours 5 F at 1.82–2.02 Å
Li ×4 at 0.6807 0.1750 0.2712; neighbours 5 F at 1.87–2.03 Å
Li ×4 at 0.6127 0.7265 0.4316; neighbours 5 F at 1.84–2.18 Å
Li ×4 at 0.6027 0.3173 0.0293; neighbours 4 F at 1.85–1.97 Å
V ×4 at 0.8626 0.6923 0.3404; neighbours 6 F at 1.85–2.01 Å
V ×4 at 0.7965 0.2606 0.4861; neighbours 7 F at 1.89–2.22 Å
V ×4 at 0.5366 0.6934 0.1741; neighbours 6 F at 1.88–2.06 Å
F ×4 at 0.9609 0.4319 0.3361; neighbours 3 Li at 1.88–2.10 Å, 1 V at 1.94 Å
F ×4 at 0.9644 0.9326 0.3246; neighbours 1 V at 1.94 Å, 3 Li at 1.96–1.98 Å
F ×4 at 0.8381 0.6613 0.2032; neighbours 1 Li at 1.82 Å, 1 V at 1.85 Å
F ×4 at 0.9177 0.4015 0.0015; neighbours 2 Li at 1.88–1.92 Å, 1 V at 1.89 Å
F ×4 at 0.8822 0.9065 0.9814; neighbours 2 V at 1.96–2.11 Å, 1 Li at 2.06 Å
F ×4 at 0.7823 0.9802 0.3611; neighbours 2 V at 1.92–2.22 Å, 1 Li at 1.99 Å
F ×4 at 0.7566 0.4398 0.3509; neighbours 1 Li at 1.95 Å, 2 V at 2.01–2.05 Å
F ×4 at 0.8253 0.1454 0.1240; neighbours 2 Li at 1.91–2.02 Å, 1 V at 1.91 Å
F ×4 at 0.7176 0.5256 0.0224; neighbours 3 Li at 1.93–2.18 Å, 1 V at 1.97 Å
F ×4 at 0.6785 0.0432 0.0005; neighbours 3 Li at 1.84–2.02 Å, 1 V at 1.99 Å
F ×4 at 0.6532 0.8760 0.1942; neighbours 2 Li at 1.87–1.91 Å, 1 V at 1.88 Å
F ×4 at 0.6042 0.3827 0.1630; neighbours 2 Li at 1.85–1.99 Å, 1 V at 1.89 Å
F ×4 at 0.5280 0.7393 0.0301; neighbours 2 Li at 1.91–1.96 Å, 1 V at 1.96 Å
F ×4 at 0.5883 0.0489 0.3590; neighbours 1 V at 1.90 Å, 2 Li at 1.93–2.03 Å
F ×4 at 0.5326 0.5348 0.3120; neighbours 2 V at 2.04–2.06 Å, 1 Li at 2.07 Å
Volume 81.7 Å³ per formula unit, formation energy -25.24 eV per formula unit

### Nb2FeCo3
Space group P6_3/mmc (No. 194), 12 atoms in the conventional cell
Cell: a = 4.823 Å, c = 7.663 Å
Nb ×4 at 0.6667 0.3333 0.9370; neighbours 9 Co at 2.76–2.81 Å, 3 Fe at 2.83 Å, 4 Nb at 2.87–2.95 Å
Fe ×2 at 0.0000 0.0000 0.0000; neighbours 6 Co at 2.38 Å, 6 Nb at 2.83 Å
Co ×6 at 0.1694 0.3389 0.7500; neighbours 4 Co at 2.37–2.45 Å, 2 Fe at 2.38 Å, 6 Nb at 2.76–2.81 Å
Volume 77.2 Å³ per formula unit, formation energy -1.03 eV per formula unit
Same arrangement of atoms: Na2LiAu3, U2OsAl3, Zr2V3Si, Ta2Co3Ge

### Au2Pb
Space group Pbcn (No. 60), 24 atoms in the conventional cell
Cell: a = 7.813 Å, b = 5.590 Å, c = 11.245 Å
Pb ×8 at 0.3718 0.5218 0.1251; neighbours 10 Au at 2.99–3.49 Å, 4 Pb at 3.38–3.46 Å
Au ×4 at 0.0000 0.4791 0.2500; neighbours 6 Au at 2.79–2.83 Å, 6 Pb at 3.08–3.49 Å
Au ×8 at 0.2814 0.2979 0.3737; neighbours 6 Au at 2.78–2.85 Å, 4 Pb at 2.99–3.41 Å
Au ×4 at 0.0000 0.5000 0.0000; neighbours 6 Au at 2.78–2.85 Å, 6 Pb at 3.18–3.39 Å
Volume 61.4 Å³ per formula unit, formation energy 0.13 eV per formula unit